Crystal structures (calculated, from a machine-learned potential, ±3 kJ/mol per atom)

### WTeSe
Space group P-3m1 (No. 164), 12 atoms in the conventional cell
Cell: a = 3.390 Å, c = 35.688 Å
Te ×2 at 0.3333 0.6667 0.3309; neighbours 3 W at 2.69 Å
Te ×2 at 0.6667 0.3333 0.7730; neighbours 3 W at 2.70 Å
W ×2 at 0.3333 0.6667 0.7210; neighbours 6 Te at 2.69 Å, 6 W at 3.39 Å
W ×2 at 0.3333 0.6667 0.0895; neighbours 6 Se at 2.55 Å
Se ×2 at 0.3333 0.6667 0.9562; neighbours 3 W at 2.55 Å
Se ×2 at 0.6667 0.3333 0.1353; neighbours 3 W at 2.55 Å
Volume 88.8 Å³ per formula unit, formation energy -95 kJ/mol
Same arrangement of atoms: WTeS, MoTeS, MoTeSe

---

### W2TeSe3
Space group P3m1 (No. 156), 12 atoms in the conventional cell
Cell: a = 3.333 Å, c = 36.065 Å
Te ×1 at 0.3333 0.6667 0.4155; neighbours 3 W at 2.69 Å
Te ×1 at 0.3333 0.6667 0.5197; neighbours 3 W at 2.69 Å
W ×1 at 0.0000 0.0000 0.0998; neighbours 6 Se at 2.54 Å
W ×1 at 0.0000 0.0000 0.4676; neighbours 6 Te at 2.69 Å, 6 W at 3.33 Å
W ×1 at 0.3333 0.6667 0.2788; neighbours 6 Se at 2.54 Å
W ×1 at 0.3333 0.6667 0.6568; neighbours 6 Se at 2.54 Å
Se ×1 at 0.0000 0.0000 0.3246; neighbours 3 W at 2.54 Å
Se ×1 at 0.0000 0.0000 0.7025; neighbours 3 W at 2.54 Å
Se ×1 at 0.3333 0.6667 0.0540; neighbours 3 W at 2.54 Å
Se ×1 at 0.3333 0.6667 0.1456; neighbours 3 W at 2.54 Å
Se ×1 at 0.0000 0.0000 0.2330; neighbours 3 W at 2.54 Å
Se ×1 at 0.0000 0.0000 0.6109; neighbours 3 W at 2.54 Å
Volume 173.5 Å³ per formula unit, formation energy -270 kJ/mol